Relaxed crystal structures (computed, machine-learned potential, ±0.05 eV/atom)

K3SbS4
Space group I-43m (No. 217), 16 atoms in the conventional cell
Cell: a = 7.642 Å
K ×6 at 0.0000 0.0000 0.5000; neighbours 8 S at 3.12–3.74 Å
Sb ×2 at 0.0000 0.0000 0.0000; neighbours 4 S at 2.34 Å
S ×8 at 0.3229 0.6771 0.3229; neighbours 1 Sb at 2.34 Å, 6 K at 3.12–3.74 Å
Volume 223.2 Å³ per formula unit, formation energy -1.065 eV/atom
Same arrangement of atoms: Na3PSe4, Na3SbSe4, Tl3VSe4, Tl3NbSe4

---

LiVOF3
Space group P2_1/c (No. 14), 24 atoms in the conventional cell
Cell: a = 4.414 Å, b = 4.689 Å, c = 12.322 Å, β = 110.48 °
Li ×4 at 0.5305 0.2590 0.5532; neighbours 5 F at 1.91–2.07 Å, 1 O at 2.28 Å
V ×4 at 0.1571 0.7204 0.1790; neighbours 2 O at 1.64–2.04 Å, 4 F at 1.87–2.07 Å
O ×4 at 0.0568 0.9522 0.3024; neighbours 2 V at 1.64–2.04 Å, 1 Li at 2.28 Å
F ×4 at 0.4528 0.4273 0.6961; neighbours 2 V at 1.99–2.07 Å, 1 Li at 2.07 Å
F ×4 at 0.3196 0.9112 0.5665; neighbours 1 V at 1.87 Å, 2 Li at 1.91–1.98 Å
F ×4 at 0.1732 0.4248 0.4330; neighbours 1 V at 1.88 Å, 2 Li at 1.91–1.94 Å
Volume 59.7 Å³ per formula unit, formation energy -2.976 eV/atom

---

Ti8CoNi3In4
Space group R3m (No. 160), 48 atoms in the conventional cell
Cell: a = 4.493 Å, c = 45.198 Å
Ti ×3 at 0.6667 0.3333 0.8999; neighbours 4 Ni at 2.62–3.41 Å, 4 In at 2.75–2.79 Å, 6 Ti at 3.13–3.35 Å
Ti ×3 at 0.0000 0.0000 0.8147; neighbours 4 Ni at 2.53–2.63 Å, 4 In at 2.80 Å, 6 Ti at 3.12–3.32 Å
Ti ×3 at 0.3333 0.6667 0.7292; neighbours 4 In at 2.78–2.80 Å, 1 Co at 2.81 Å, 3 Ni at 2.92 Å, 6 Ti at 3.15–3.18 Å
Ti ×3 at 0.3333 0.6667 0.9793; neighbours 4 In at 2.73–2.78 Å, 3 Co at 2.76 Å, 6 Ti at 3.17–3.23 Å, 1 Ni at 3.25 Å
Ti ×3 at 0.3333 0.6667 0.8530; neighbours 4 Ni at 2.45–2.90 Å, 4 In at 2.80 Å, 6 Ti at 3.12–3.35 Å
Ti ×3 at 0.6667 0.3333 0.7687; neighbours 4 Ni at 2.52–2.63 Å, 4 In at 2.77 Å, 6 Ti at 3.15–3.32 Å
Ti ×3 at 0.0000 0.0000 0.6885; neighbours 4 In at 2.73–2.76 Å, 3 Co at 2.77 Å, 1 Ni at 3.18 Å, 6 Ti at 3.18–3.23 Å
Ti ×3 at 0.0000 0.0000 0.9388; neighbours 4 In at 2.78–2.80 Å, 1 Co at 2.78 Å, 3 Ni at 2.96 Å, 6 Ti at 3.13–3.17 Å
In ×3 at 0.0000 0.0000 0.8770; neighbours 8 Ti at 2.79–2.82 Å, 3 Ni at 2.93 Å
In ×3 at 0.3333 0.6667 0.7911; neighbours 8 Ti at 2.78–2.80 Å, 6 Ni at 2.98–3.00 Å
In ×3 at 0.6667 0.3333 0.7073; neighbours 8 Ti at 2.73–2.78 Å, 3 Co at 3.17 Å
In ×3 at 0.6667 0.3333 0.9608; neighbours 8 Ti at 2.73–2.78 Å, 3 Co at 3.15 Å
Co ×3 at 0.3333 0.6667 0.6670; neighbours 8 Ti at 2.76–2.81 Å, 6 In at 3.15–3.17 Å
Ni ×3 at 0.3333 0.6667 0.9073; neighbours 8 Ti at 2.45–3.25 Å, 3 In at 2.93 Å
Ni ×3 at 0.6667 0.3333 0.8245; neighbours 8 Ti at 2.52–3.41 Å, 3 In at 3.00 Å
Ni ×3 at 0.0000 0.0000 0.7588; neighbours 8 Ti at 2.53–3.18 Å, 3 In at 2.98 Å
Volume 263.4 Å³ per formula unit, formation energy -0.164 eV/atom

---

Li4Co2MnO7
Space group C2/m (No. 12), 56 atoms in the conventional cell
Cell: a = 18.745 Å, b = 2.811 Å, c = 9.405 Å, β = 115.36 °
Li ×4 at 0.3628 0.5000 0.4391; neighbours 6 O at 2.03–2.18 Å
Li ×4 at 0.4275 0.0000 0.7091; neighbours 6 O at 1.96–2.13 Å
Li ×4 at 0.2157 0.5000 0.8579; neighbours 6 O at 1.99–2.11 Å
Li ×2 at 0.5000 0.5000 0.0000; neighbours 6 O at 2.08 Å
Li ×2 at 0.0000 0.5000 0.5000; neighbours 6 O at 2.02–2.04 Å
Mn ×4 at 0.4315 0.5000 0.2215; neighbours 6 O at 1.78–2.00 Å, 2 Mn at 2.81 Å
Co ×4 at 0.2145 0.0000 0.3574; neighbours 6 O at 1.91 Å
Co ×4 at 0.3560 0.0000 0.9273; neighbours 6 O at 1.90–1.92 Å
O ×4 at 0.3952 0.0000 0.3083; neighbours 2 Mn at 1.89 Å, 4 Li at 1.99–2.12 Å
O ×4 at 0.1861 0.5000 0.4620; neighbours 3 Co at 1.91 Å, 3 Li at 2.05–2.10 Å
O ×4 at 0.4712 0.5000 0.6239; neighbours 1 Mn at 1.78 Å, 5 Li at 1.96–2.04 Å
O ×4 at 0.2572 0.0000 0.7471; neighbours 3 Co at 1.90 Å, 3 Li at 2.09–2.18 Å
O ×4 at 0.0430 0.5000 0.8928; neighbours 1 Co at 1.92 Å, 2 Mn at 1.95 Å, 3 Li at 2.08–2.12 Å
O ×4 at 0.3277 0.5000 0.0319; neighbours 2 Co at 1.92 Å, 1 Mn at 2.00 Å, 3 Li at 2.04–2.11 Å
O ×4 at 0.1151 0.0000 0.1751; neighbours 3 Co at 1.91 Å, 3 Li at 2.08–2.13 Å
Volume 112.0 Å³ per formula unit, formation energy -1.935 eV/atom